## Mixtures of solids and their lowest-energy products at 0 K (computed)

Pm2O3 + Cs: no products of lower energy found
CuTe + SrTe: no products of lower energy found

2 Pm2O3 + 3 Th ⟶ 4 Pm + 3 ThO2   -34 ± 20 kJ/mol
Re2O7 + 7 Sr ⟶ 2 Re + 7 SrO   -2865 ± 30 kJ/mol
19 PtTe2 + 38 Be ⟶ 4 Be5Pt + 18 BeTe + 5 Pt3Te4   -2033 ± 150 kJ/mol
3 CuSe + 2 Lu ⟶ 3 Cu + Lu2Se3   -897 ± 30 kJ/mol
RuF4 + HfF4: no products of lower energy found
PtSe2 + 2 Eu ⟶ Pt + 2 EuSe   -800 ± 18 kJ/mol
2 SnBr2 + Th ⟶ 2 Sn + ThBr4   -463 ± 13 kJ/mol
Sr3N2 + 2 Tm ⟶ 3 Sr + 2 TmN   -472 ± 60 kJ/mol
4 AuF3 + 3 Pt ⟶ 4 Au + 3 PtF4   -333 ± 40 kJ/mol
SiBr4 + SnBr4: no products of lower energy found

Pm2O3 + Tl: no products of lower energy found
6 ZrTe2 + 8 Ho = Ho2Te3 + 6 HoTe + 3 Zr2Te   -15.32 ± 1 eV
Ga2Se3 + Tb2Se3: no products of lower energy found
Lu2O3 + 2 Sc = 2 Lu + Sc2O3   -0.05 ± 0.14 eV
SnCl4 + CCl4: no products of lower energy found
BeO + Nb: no products of lower energy found
2 PaCl5 + Cd = CdCl2 + 2 PaCl4   -1.65 ± 0.3 eV
CoF3 + PF5: no products of lower energy found
HfTe2 + 2 Ca = Hf + 2 CaTe   -4.61 ± 0.19 eV
Cs2Se + Hg: no products of lower energy found

## Pm2O3 polymorphs (±0.8 kcal/mol)

a) P-3m1, 72.9 Å³ per formula unit, relative energy 0.8 kcal/mol; a = 3.778 Å, c = 5.899 Å
   Pm (0.667, 0.333, 0.254): 7 O at 2.27–2.62 Å
   O (0.333, 0.667, 0.147): 4 Pm at 2.27–2.37 Å
   O (0.000, 0.000, 0.500): 6 Pm at 2.62 Å

b) Ia-3, 81.7 Å³ per formula unit, relative energy 0.0 kcal/mol; a = 10.933 Å
   Pm (0.250, 0.280, 0.000): 6 O at 2.32–2.41 Å
   Pm (0.500, 0.000, 0.000): 6 O at 2.35 Å
   O (0.900, 0.140, 0.129): 4 Pm at 2.32–2.41 Å

c) C2/m, 74.5 Å³ per formula unit, relative energy 1.2 kcal/mol; a = 14.107 Å, b = 3.637 Å, c = 8.841 Å, β = 99.8 °
   Pm (0.466, 0.500, 0.189): 7 O at 2.25–3.08 Å
   Pm (0.365, 0.000, 0.510): 7 O at 2.30–2.69 Å
   Pm (0.189, 0.500, 0.138): 7 O at 2.30–2.74 Å
   O (0.129, 0.000, 0.287): 5 Pm at 2.32–2.54 Å
   O (0.026, 0.500, 0.656): 4 Pm at 2.27–2.42 Å
   O (0.201, 0.000, 0.629): 5 Pm at 2.30–3.08 Å
   O (0.500, 0.000, 0.000): 6 Pm at 2.57–2.74 Å
   O (0.325, 0.500, 0.026): 4 Pm at 2.25–2.31 Å

## Mixtures of solids and their lowest-energy products at 0 K

Pm2O3 + Sm2O3: no products of lower energy found
AgF + SiF4: no products of lower energy found
NdF3 + CoF3: no products of lower energy found
GaBr3 + HgBr2: no products of lower energy found
CdTe + PdTe: no products of lower energy found
BeTe + MnTe: no products of lower energy found
ReO2 + ZnO: no products of lower energy found
TlI + Fe: no products of lower energy found

## Isostructural Pm2PdZ, Z = Si, Ge and Sn, Fm-3m (No. 225) (±5 kJ/mol per atom)

| compound | a (Å) | volume per formula unit (Å³) | Z–Pm distance (Å) | formation energy (kJ/mol) |
| --- | --- | --- | --- | --- |
| Pm2PdSi | 7.121 | 90.3 | 3.08 | -274 |
| Pm2PdGe | 7.159 | 91.7 | 3.10 | -315 |
| Pm2PdSn | 7.374 | 100.2 | 3.19 | -304 |

## Isostructural PmRh2R, R = Ga, In and Tl, Fm-3m (No. 225)

compound  a (Å)  R–Rh distance (Å)  energy of formation (kJ/mol)
PmRh2Ga   6.465  2.80               −287
PmRh2In   6.627  2.87               −284
PmRh2Tl   6.671  2.89               −215

## Mixtures of solids and their lowest-energy products at 0 K

Pm2S3 + Ce2S3: no products of lower energy found

CoCl2 + Ru: no products of lower energy found

WBr6 + HBr: no products of lower energy found

CeBr3 + TmBr3: no products of lower energy found